Crystal structures (calculated, ±5 kJ/mol per atom)

Li3NiOF3
Space group C2/m (No. 12), 32 atoms in the conventional cell
Cell: a = 9.521 Å, b = 2.904 Å, c = 9.949 Å, β = 100.55 °
Li ×4 at 0.7497 0.0000 0.8828; neighbours 6 F at 1.95–2.05 Å
Li ×2 at 0.0000 0.5000 0.0000; neighbours 6 F at 1.96–2.04 Å
Li ×2 at 0.5000 0.0000 0.5000; neighbours 4 O at 2.06 Å, 2 F at 2.15 Å
Li ×4 at 0.5021 0.5000 0.2534; neighbours 1 O at 1.97 Å, 5 F at 2.02–2.08 Å
Ni ×4 at 0.7442 0.0000 0.3816; neighbours 3 O at 1.97–2.01 Å, 3 F at 2.12–2.14 Å
O ×4 at 0.8737 0.0000 0.5649; neighbours 3 Ni at 1.97–2.01 Å, 3 Li at 1.97–2.06 Å
F ×4 at 0.8747 0.0000 0.0612; neighbours 6 Li at 1.95–2.07 Å
F ×4 at 0.6245 0.0000 0.1798; neighbours 5 Li at 1.96–2.08 Å, 1 Ni at 2.12 Å
F ×4 at 0.6296 0.0000 0.7007; neighbours 4 Li at 1.96–2.15 Å, 2 Ni at 2.14 Å
Volume 67.6 Å³ per formula unit, formation energy -2019 kJ/mol

ErCo3Si2
Space group Imma (No. 74), 24 atoms in the conventional cell
Cell: a = 6.852 Å, b = 8.998 Å, c = 5.209 Å
Er ×4 at 0.0000 0.2500 0.2183; neighbours 12 Co at 2.94–3.29 Å, 6 Si at 2.95–3.09 Å, 2 Er at 3.44 Å
Co ×4 at 0.7500 0.2500 0.7500; neighbours 4 Si at 2.31 Å, 6 Co at 2.61–3.43 Å, 4 Er at 2.98–3.26 Å
Co ×8 at 0.2215 0.0000 0.0000; neighbours 4 Si at 2.28–2.30 Å, 5 Co at 2.61–3.04 Å, 4 Er at 2.94–3.29 Å
Si ×8 at 0.0000 0.4197 0.7036; neighbours 6 Co at 2.28–2.31 Å, 1 Si at 2.57 Å, 3 Er at 2.95–3.09 Å
Volume 80.3 Å³ per formula unit, formation energy -399 kJ/mol

ErCoGa5
Space group P4/mmm (No. 123), 7 atoms in the conventional cell
Cell: a = 4.163 Å, c = 6.719 Å
Er ×1 at 0.0000 0.0000 0.0000; neighbours 12 Ga at 2.94 Å, 2 Co at 3.36 Å, 4 Er at 4.16 Å
Ga ×4 at 0.0000 0.5000 0.3082; neighbours 2 Co at 2.45 Å, 7 Ga at 2.58–2.94 Å, 2 Er at 2.94 Å
Ga ×1 at 0.5000 0.5000 0.0000; neighbours 8 Ga at 2.94 Å, 4 Er at 2.94 Å
Co ×1 at 0.0000 0.0000 0.5000; neighbours 8 Ga at 2.45 Å, 2 Er at 3.36 Å
Volume 116.4 Å³ per formula unit, formation energy -361 kJ/mol

CaCuH2GeO5
Space group P2_1/c (No. 14), 40 atoms in the conventional cell
Cell: a = 5.122 Å, b = 16.100 Å, c = 5.470 Å, β = 102.62 °
Ca ×4 at 0.3511 0.6774 0.6583; neighbours 7 O at 2.31–2.54 Å
Cu ×2 at 0.5000 0.5000 0.0000; neighbours 4 O at 1.92–1.96 Å
Cu ×2 at 0.0000 0.5000 0.5000; neighbours 4 O at 1.91–1.97 Å
Ge ×4 at 0.0169 0.6118 0.0335; neighbours 4 O at 1.74–1.79 Å
H ×4 at 0.8199 0.7354 0.4059; neighbours 1 O at 1.00 Å
H ×4 at 0.6372 0.6676 0.2370; neighbours 1 O at 0.98 Å
O ×4 at 0.1025 0.7114 0.9582; neighbours 1 Ge at 1.74 Å, 2 Ca at 2.33–2.35 Å
O ×4 at 0.1606 0.5494 0.8271; neighbours 1 Ge at 1.79 Å, 2 Cu at 1.96 Å, 1 Ca at 2.54 Å
O ×4 at 0.6669 0.6053 0.9705; neighbours 1 Ge at 1.75 Å, 1 Cu at 1.92 Å, 1 Ca at 2.38 Å
O ×4 at 0.1623 0.5859 0.3430; neighbours 1 Ge at 1.74 Å, 1 Cu at 1.91 Å, 1 Ca at 2.31 Å
O ×4 at 0.6395 0.7080 0.3718; neighbours 2 H at 0.98–1.00 Å, 2 Ca at 2.43–2.49 Å
Volume 110.0 Å³ per formula unit, formation energy -1793 kJ/mol

Ni8La16O33
Space group P1 (No. 1), 57 atoms in the conventional cell
Cell: a = 7.712 Å, b = 7.712 Å, c = 13.690 Å, α = 73.66 °, β = 73.65 °, γ = 90.00 °
La ×1 at 0.0551 0.8059 0.8857; neighbours 9 O at 2.39–2.87 Å
La ×1 at 0.6999 0.4396 0.1122; neighbours 9 O at 2.35–3.01 Å
La ×1 at 0.5604 0.8119 0.8873; neighbours 9 O at 2.34–3.00 Å
La ×1 at 0.5513 0.3053 0.3877; neighbours 9 O at 2.37–2.88 Å
La ×1 at 0.0609 0.3089 0.8857; neighbours 9 O at 2.37–2.89 Å
La ×1 at 0.0621 0.3081 0.3879; neighbours 9 O at 2.38–2.88 Å
La ×1 at 0.5493 0.3002 0.8878; neighbours 9 O at 2.35–3.02 Å
La ×1 at 0.5489 0.7949 0.3933; neighbours 10 O at 2.32–3.14 Å
La ×1 at 0.1881 0.4502 0.1127; neighbours 9 O at 2.34–3.01 Å
La ×1 at 0.2053 0.9429 0.6063; neighbours 10 O at 2.32–3.15 Å
La ×1 at 0.6914 0.9449 0.1143; neighbours 9 O at 2.37–2.87 Å
La ×1 at 0.1944 0.9391 0.1144; neighbours 9 O at 2.39–2.88 Å
La ×1 at 0.6947 0.9386 0.6121; neighbours 9 O at 2.38–2.88 Å
La ×1 at 0.1900 0.4506 0.6067; neighbours 10 O at 2.33–3.14 Å
La ×1 at 0.0566 0.8099 0.3937; neighbours 10 O at 2.32–3.15 Å
La ×1 at 0.6917 0.4493 0.6123; neighbours 9 O at 2.38–2.87 Å
Ni ×1 at 0.3751 0.1255 0.7474; neighbours 6 O at 1.92–2.23 Å
Ni ×1 at 0.3771 0.6242 0.7509; neighbours 6 O at 1.94–2.22 Å
Ni ×1 at 0.8765 0.1263 0.7488; neighbours 6 O at 1.88–2.23 Å
Ni ×1 at 0.8730 0.6249 0.2526; neighbours 6 O at 1.92–2.23 Å
Ni ×1 at 0.3752 0.6228 0.2491; neighbours 6 O at 1.94–2.22 Å
Ni ×1 at 0.8715 0.6247 0.7513; neighbours 6 O at 1.92–2.20 Å
Ni ×1 at 0.8752 0.1235 0.2512; neighbours 6 O at 1.88–2.23 Å
Ni ×1 at 0.3761 0.1285 0.2487; neighbours 6 O at 1.92–2.20 Å
O ×1 at 0.1177 0.1235 0.7537; neighbours 2 Ni at 1.88–1.96 Å, 4 La at 2.55–2.70 Å
O ×1 at 0.9791 0.7137 0.0752; neighbours 1 Ni at 2.23 Å, 5 La at 2.39–2.87 Å
O ×1 at 0.6306 0.6296 0.2406; neighbours 2 Ni at 1.92–1.94 Å, 4 La at 2.51–2.68 Å
O ×1 at 0.6280 0.1228 0.7544; neighbours 2 Ni at 1.90–1.98 Å, 4 La at 2.52–2.66 Å
O ×1 at 0.8771 0.3720 0.2456; neighbours 2 Ni at 1.90–1.98 Å, 4 La at 2.52–2.66 Å
O ×1 at 0.1282 0.6298 0.7410; neighbours 2 Ni at 1.94–1.96 Å, 4 La at 2.54–2.64 Å
O ×1 at 0.8042 0.5531 0.9260; neighbours 1 Ni at 2.20 Å, 5 La at 2.35–3.02 Å
O ×1 at 0.4460 0.7297 0.0729; neighbours 1 Ni at 2.22 Å, 5 La at 2.34–3.01 Å
O ×1 at 0.4634 0.1934 0.5771; neighbours 1 Ni at 2.14 Å, 5 La at 2.38–2.92 Å
O ×1 at 0.9466 0.2117 0.0740; neighbours 1 Ni at 2.23 Å, 5 La at 2.37–2.88 Å
O ×1 at 0.3878 0.3864 0.2253; neighbours 2 Ni at 1.92–1.94 Å, 4 La at 2.43–2.78 Å
O ×1 at 0.6134 0.6122 0.7747; neighbours 2 Ni at 1.92–1.94 Å, 4 La at 2.43–2.78 Å
O ×1 at 0.6280 0.1187 0.2563; neighbours 2 Ni at 1.89–1.98 Å, 4 La at 2.55–2.64 Å
O ×1 at 0.8773 0.8823 0.2463; neighbours 2 Ni at 1.88–1.96 Å, 4 La at 2.55–2.70 Å
O ×1 at 0.8700 0.3655 0.7589; neighbours 2 Ni at 1.89–1.97 Å, 4 La at 2.53–2.68 Å
O ×1 at 0.3706 0.8715 0.7586; neighbours 2 Ni at 1.92–1.94 Å, 4 La at 2.51–2.67 Å
O ×1 at 0.9602 0.2303 0.5767; neighbours 1 Ni at 2.17 Å, 5 La at 2.38–2.93 Å
O ×1 at 0.4778 0.1955 0.0740; neighbours 1 Ni at 2.20 Å, 5 La at 2.35–3.01 Å
O ×1 at 0.5154 0.7191 0.5824; neighbours 1 Ni at 2.16 Å, 5 La at 2.38–3.14 Å
O ×1 at 0.2700 0.5203 0.9271; neighbours 1 Ni at 2.22 Å, 5 La at 2.34–3.00 Å
O ×1 at 0.2829 0.0987 0.4159; neighbours 1 Ni at 2.14 Å, 5 La at 2.38–3.14 Å
O ×1 at 0.7880 0.0196 0.9260; neighbours 1 Ni at 2.23 Å, 5 La at 2.37–2.89 Å
O ×1 at 0.3702 0.8717 0.2590; neighbours 2 Ni at 1.94–1.96 Å, 4 La at 2.54–2.64 Å
O ×1 at 0.1241 0.1293 0.2419; neighbours 2 Ni at 1.89–1.97 Å, 4 La at 2.53–2.68 Å
O ×1 at 0.2494 0.7504 0.5000; neighbours 4 La at 2.32 Å
O ×1 at 0.3755 0.3766 0.7432; neighbours 2 Ni at 1.92–1.94 Å, 4 La at 2.54–2.63 Å
O ×1 at 0.8818 0.8846 0.7430; neighbours 2 Ni at 1.89–1.98 Å, 4 La at 2.55–2.64 Å
O ×1 at 0.8067 0.0404 0.4233; neighbours 1 Ni at 2.17 Å, 5 La at 2.38–2.93 Å
O ×1 at 0.2861 0.0534 0.9247; neighbours 1 Ni at 2.23 Å, 5 La at 2.39–2.87 Å
O ×1 at 0.3029 0.4846 0.4175; neighbours 1 Ni at 2.16 Å, 5 La at 2.37–3.15 Å
O ×1 at 0.9012 0.6976 0.5841; neighbours 1 Ni at 2.14 Å, 5 La at 2.38–3.15 Å
O ×1 at 0.1196 0.6243 0.2575; neighbours 2 Ni at 1.92–1.94 Å, 4 La at 2.54–2.63 Å
O ×1 at 0.7703 0.5370 0.4229; neighbours 1 Ni at 2.14 Å, 5 La at 2.38–2.91 Å
Volume 746.9 Å³ per formula unit, formation energy -16355 kJ/mol

AgHo6Ge2S14
Space group P1 (No. 1), 23 atoms in the conventional cell
Cell: a = 5.680 Å, b = 9.756 Å, c = 9.769 Å, α = 119.92 °, β = 90.04 °, γ = 90.01 °
Ho ×1 at 0.2621 0.6891 0.7983; neighbours 8 S at 2.71–3.10 Å
Ho ×1 at 0.2617 0.2020 0.8910; neighbours 8 S at 2.71–3.11 Å
Ho ×1 at 0.2616 0.1086 0.3098; neighbours 8 S at 2.71–3.12 Å
Ho ×1 at 0.7626 0.9773 0.5350; neighbours 8 S at 2.73–3.12 Å
Ho ×1 at 0.7624 0.4645 0.4420; neighbours 8 S at 2.72–3.12 Å
Ho ×1 at 0.7621 0.5585 0.0236; neighbours 8 S at 2.73–3.11 Å
Ag ×1 at 0.5294 0.3335 0.6671; neighbours 6 S at 2.61–2.71 Å
Ge ×1 at 0.1826 0.6662 0.3333; neighbours 4 S at 2.17–2.22 Å
Ge ×1 at 0.6786 0.0002 0.0000; neighbours 4 S at 2.17–2.22 Å
S ×1 at 0.7896 0.5949 0.7648; neighbours 1 Ag at 2.68 Å, 4 Ho at 2.73–3.10 Å
S ×1 at 0.7901 0.2354 0.8302; neighbours 1 Ag at 2.68 Å, 4 Ho at 2.73–3.11 Å
S ×1 at 0.7920 0.1689 0.4032; neighbours 1 Ag at 2.71 Å, 4 Ho at 2.72–3.12 Å
S ×1 at 0.2941 0.0700 0.5656; neighbours 1 Ag at 2.61 Å, 4 Ho at 2.71–3.12 Å
S ×1 at 0.2939 0.4341 0.5040; neighbours 1 Ag at 2.62 Å, 4 Ho at 2.71–3.12 Å
S ×1 at 0.2922 0.4972 0.9321; neighbours 1 Ag at 2.64 Å, 4 Ho at 2.71–3.11 Å
S ×1 at 0.5165 0.8514 0.0872; neighbours 1 Ge at 2.22 Å, 3 Ho at 2.77–2.95 Å
S ×1 at 0.5165 0.9128 0.7642; neighbours 1 Ge at 2.22 Å, 3 Ho at 2.77–2.96 Å
S ×1 at 0.5165 0.2361 0.1481; neighbours 1 Ge at 2.22 Å, 3 Ho at 2.77–2.96 Å
S ×1 at 0.0195 0.8152 0.2463; neighbours 1 Ge at 2.22 Å, 3 Ho at 2.78–2.95 Å
S ×1 at 0.0201 0.7542 0.5692; neighbours 1 Ge at 2.22 Å, 3 Ho at 2.78–2.95 Å
S ×1 at 0.0194 0.4302 0.1854; neighbours 1 Ge at 2.22 Å, 3 Ho at 2.77–2.96 Å
S ×1 at 0.5648 0.6669 0.3337; neighbours 1 Ge at 2.17 Å, 3 Ho at 2.89 Å
S ×1 at 0.0612 0.9996 0.9992; neighbours 1 Ge at 2.17 Å, 3 Ho at 2.90 Å
Volume 469.2 Å³ per formula unit, formation energy -3761 kJ/mol

Na2LaSiO5
Space group Pnma (No. 62), 36 atoms in the conventional cell
Cell: a = 9.600 Å, b = 7.431 Å, c = 6.610 Å
Na ×8 at 0.1714 0.5388 0.3803; neighbours 8 O at 2.40–2.89 Å
La ×4 at 0.0443 0.7500 0.8815; neighbours 8 O at 2.43–2.58 Å
Si ×4 at 0.4034 0.7500 0.1800; neighbours 4 O at 1.62 Å
O ×8 at 0.4347 0.5750 0.3233; neighbours 1 Si at 1.64 Å, 2 La at 2.45–2.57 Å, 2 Na at 2.57–2.65 Å
O ×4 at 0.5066 0.7500 0.9857; neighbours 1 Si at 1.62 Å, 4 Na at 2.40–2.83 Å, 1 La at 2.45 Å
O ×4 at 0.2405 0.7500 0.1140; neighbours 1 Si at 1.62 Å, 1 La at 2.43 Å, 4 Na at 2.45–2.78 Å
O ×4 at 0.2849 0.7500 0.7090; neighbours 4 Na at 2.46–2.89 Å, 2 La at 2.56 Å
Volume 117.9 Å³ per formula unit, formation energy -2404 kJ/mol

AgCrTiS4
Space group Pmc2_1 (No. 26), 28 atoms in the conventional cell
Cell: a = 8.512 Å, b = 11.762 Å, c = 5.837 Å
Ti ×2 at 0.0000 0.4884 0.0099; neighbours 6 S at 2.38–2.54 Å, 1 Ti at 2.86 Å
Ti ×2 at 0.0000 0.7218 0.1445; neighbours 4 S at 2.16–2.33 Å, 1 Ti at 2.86 Å
Cr ×2 at 0.5000 0.0107 0.9804; neighbours 6 S at 2.37–2.52 Å
Cr ×2 at 0.5000 0.7870 0.8567; neighbours 4 S at 2.12–2.24 Å
Ag ×2 at 0.0000 0.1172 0.1803; neighbours 5 S at 2.56–2.73 Å
Ag ×2 at 0.5000 0.3848 0.8281; neighbours 5 S at 2.56–2.70 Å
S ×4 at 0.1929 0.5937 0.2593; neighbours 3 Ti at 2.33–2.52 Å, 1 Ag at 2.66 Å
S ×4 at 0.3165 0.9101 0.7398; neighbours 3 Cr at 2.24–2.41 Å, 1 Ag at 2.73 Å
S ×2 at 0.0000 0.1011 0.7428; neighbours 1 Ti at 2.16 Å, 2 Ag at 2.56–2.59 Å
S ×2 at 0.5000 0.3876 0.2667; neighbours 1 Cr at 2.12 Å, 2 Ag at 2.56–2.70 Å
S ×2 at 0.5000 0.8338 0.2230; neighbours 3 Cr at 2.21–2.52 Å, 1 Ag at 2.64 Å
S ×2 at 0.0000 0.6680 0.7693; neighbours 3 Ti at 2.28–2.54 Å, 1 Ag at 2.58 Å
Volume 146.1 Å³ per formula unit, formation energy -469 kJ/mol